Relaxed crystal structure (calculated, machine-learned potential, ±5 kJ/mol per atom)

Tc3Al
Space group P6_3/mmc (No. 194), 8 atoms in the conventional cell
Cell: a = 5.396 Å, c = 4.494 Å
Al ×2; neighbours 12 Tc at 2.70–2.71 Å
Tc ×6; neighbours 8 Tc at 2.64–2.76 Å, 4 Al at 2.70–2.71 Å
Volume 56.6 Å³ per formula unit, formation energy -41 kJ/mol